Crystal structure (calculated, ±0.03 eV/atom)

### Fe2O3F
Space group Cmcm (No. 63), 24 atoms in the conventional cell
Cell: a = 6.150 Å, b = 6.626 Å, c = 5.945 Å
Fe ×4 at 0.0000 0.0000 0.0000; neighbours 4 O at 1.83–1.88 Å, 2 F at 2.04 Å
Fe ×4 at 0.5000 0.9701 0.2500; neighbours 5 O at 1.95 Å, 1 F at 2.11 Å
O ×4 at 0.5000 0.3254 0.7500; neighbours 3 Fe at 1.88–1.96 Å
O ×8 at 0.2979 0.0000 0.5000; neighbours 3 Fe at 1.83–1.95 Å
F ×4 at 0.5000 0.2888 0.2500; neighbours 3 Fe at 2.04–2.11 Å
Volume 60.6 Å³ per formula unit, formation energy -1.646 eV/atom